## NdAu3 polymorphs (computed, machine-learned potential, ±0.6 kcal/mol)

a) Fm-3m, 81.6 Å³ per formula unit, energy above the lowest 1.5 kcal/mol
   Nd: 14 Au at 2.98–3.44 Å, 12 Nd at 4.87 Å
   Au: 4 Nd at 2.98 Å, 4 Au at 2.98 Å
   Au: 8 Au at 2.98 Å, 6 Nd at 3.44 Å
b) P6_3/mmc, 82.1 Å³ per formula unit, energy above the lowest 0.0 kcal/mol
   Nd: 12 Au at 3.08–3.16 Å, 8 Nd at 4.35–4.75 Å
   Au: 6 Au at 2.91 Å, 4 Nd at 3.08–3.16 Å

* * *

## NdAuSn polymorphs (±7 meV/atom)

1) P6_3mc, 71.3 Å³ per formula unit, energy above the lowest 0 meV/atom; a = 4.675 Å, c = 7.539 Å
   Nd (0.000, 0.000, 0.248): 6 Au at 3.06–3.56 Å, 6 Sn at 3.17–3.42 Å, 8 Nd at 3.77–4.68 Å
   Sn (0.667, 0.333, 0.970): 4 Au at 2.78–3.12 Å, 6 Nd at 3.17–3.42 Å
   Au (0.333, 0.667, 0.056): 4 Sn at 2.78–3.12 Å, 6 Nd at 3.06–3.56 Å
2) P-3m1, 74.4 Å³ per formula unit, energy above the lowest 299 meV/atom; a = 4.737 Å, c = 7.664 Å
   Nd (0.000, 0.000, 0.284): 6 Au at 3.16–3.24 Å, 6 Sn at 3.23–3.79 Å, 8 Nd at 3.31–4.74 Å
   Sn (0.667, 0.333, 0.941): 3 Sn at 2.88 Å, 6 Nd at 3.23–3.79 Å, 1 Au at 3.30 Å
   Au (0.333, 0.667, 0.490): 3 Au at 2.74 Å, 6 Nd at 3.16–3.24 Å, 1 Sn at 3.30 Å

* * *

## Crystal structures (±1.2 kcal/mol per atom)

Ni3Au
Space group P6_3/mmc (No. 194), 8 atoms in the conventional cell
Cell: a = 5.178 Å, c = 4.226 Å
Ni ×6 at 0.3213 0.1607 0.7500; neighbours 8 Ni at 2.50–2.68 Å, 4 Au at 2.59–2.62 Å
Au ×2 at 0.6667 0.3333 0.2500; neighbours 12 Ni at 2.59–2.62 Å
Volume 49.1 Å³ per formula unit, formation energy 4 kcal/mol

---

NiAu3
Space group P6_3/mmc (No. 194), 8 atoms in the conventional cell
Cell: a = 5.560 Å, c = 4.585 Å
Ni ×2 at 0.3333 0.6667 0.7500; neighbours 12 Au at 2.78 Å
Au ×6 at 0.6611 0.8306 0.2500; neighbours 8 Au at 2.73–2.83 Å, 4 Ni at 2.78 Å
Volume 61.4 Å³ per formula unit, formation energy 4 kcal/mol

---

Ni3Au
Space group I4/mmm (No. 139), 8 atoms in the conventional cell
Cell: a = 3.662 Å, c = 7.313 Å
Ni ×4 at 0.0000 0.5000 0.2500; neighbours 8 Ni at 2.59 Å, 4 Au at 2.59 Å
Ni ×2 at 0.5000 0.5000 0.0000; neighbours 8 Ni at 2.59 Å, 4 Au at 2.59 Å
Au ×2 at 0.0000 0.0000 0.0000; neighbours 12 Ni at 2.59 Å
Volume 49.0 Å³ per formula unit, formation energy 3 kcal/mol

---

NiAuO2
Space group P6_3/mmc (No. 194), 8 atoms in the conventional cell
Cell: a = 2.937 Å, c = 11.990 Å
Ni ×2 at 0.0000 0.0000 0.0000; neighbours 6 O at 1.96 Å
Au ×2 at 0.6667 0.3333 0.7500; neighbours 2 O at 2.01 Å
O ×4 at 0.3333 0.6667 0.4173; neighbours 3 Ni at 1.96 Å, 1 Au at 2.01 Å
Volume 44.8 Å³ per formula unit, formation energy -66 kcal/mol

---

NiAuO2
Space group R-3m (No. 166), 12 atoms in the conventional cell
Cell: a = 2.937 Å, c = 17.988 Å
Ni ×3 at 0.6667 0.3333 0.8333; neighbours 6 O at 1.96 Å
Au ×3 at 0.3333 0.6667 0.6667; neighbours 2 O at 2.01 Å
O ×6 at 0.0000 0.0000 0.8885; neighbours 3 Ni at 1.96 Å, 1 Au at 2.01 Å
Volume 44.8 Å³ per formula unit, formation energy -66 kcal/mol

---

ScNi4Au
Space group F-43m (No. 216), 24 atoms in the conventional cell
Cell: a = 6.769 Å
Sc ×4 at 0.0000 0.5000 0.5000; neighbours 12 Ni at 2.81 Å, 4 Au at 2.93 Å
Ni ×16 at 0.8754 0.3754 0.8754; neighbours 6 Ni at 2.39 Å, 3 Au at 2.81 Å, 3 Sc at 2.81 Å
Au ×4 at 0.2500 0.2500 0.7500; neighbours 12 Ni at 2.81 Å, 4 Sc at 2.93 Å
Volume 77.5 Å³ per formula unit, formation energy -58 kcal/mol

---

Ni3AuSi6
Space group R-3m (No. 166), 30 atoms in the conventional cell
Cell: a = 3.750 Å, c = 33.758 Å
Si ×6 at 0.3333 0.6667 0.3795; neighbours 3 Ni at 2.37 Å, 3 Au at 2.67 Å
Si ×6 at 0.0000 0.0000 0.5698; neighbours 4 Ni at 2.29–2.36 Å, 3 Si at 2.65 Å
Si ×6 at 0.3333 0.6667 0.5244; neighbours 4 Ni at 2.27–2.32 Å, 3 Si at 2.65 Å
Ni ×3 at 0.0000 0.0000 0.5000; neighbours 8 Si at 2.32–2.36 Å
Ni ×6 at 0.3333 0.6667 0.5918; neighbours 7 Si at 2.27–2.37 Å, 1 Au at 2.53 Å
Au ×3 at 0.3333 0.6667 0.6667; neighbours 2 Ni at 2.53 Å, 6 Si at 2.67 Å
Volume 137.1 Å³ per formula unit, formation energy -63 kcal/mol

---

NiAuSn2
Space group P-6m2 (No. 187), 4 atoms in the conventional cell
Cell: a = 3.269 Å, c = 8.071 Å
Ni ×1 at 0.0000 0.0000 0.0000; neighbours 6 Sn at 2.64 Å
Sn ×2 at 0.3333 0.6667 0.2281; neighbours 3 Ni at 2.64 Å, 3 Au at 2.89 Å, 6 Sn at 3.27 Å
Au ×1 at 0.6667 0.3333 0.5000; neighbours 6 Sn at 2.89 Å, 6 Au at 3.27 Å
Volume 74.7 Å³ per formula unit, formation energy 1 kcal/mol

* * *

## Ni3Au polymorphs (±7 meV/atom)

a) P6_3/mmc, 49.1 Å³ per formula unit, energy above the lowest 13 meV/atom; a = 5.178 Å, c = 4.226 Å
   Ni (0.321, 0.161, 0.750): 8 Ni at 2.50–2.68 Å, 4 Au at 2.59–2.62 Å
   Au (0.667, 0.333, 0.250): 12 Ni at 2.59–2.62 Å

b) I4/mmm, 49.0 Å³ per formula unit, energy above the lowest 0 meV/atom; a = 3.662 Å, c = 7.313 Å
   Ni (0.000, 0.500, 0.250): 8 Ni at 2.59 Å, 4 Au at 2.59 Å
   Ni (0.500, 0.500, 0.000): 8 Ni at 2.59 Å, 4 Au at 2.59 Å
   Au (0.000, 0.000, 0.000): 12 Ni at 2.59 Å

* * *

## NiAu3 polymorphs (±0.6 kcal/mol)

a) P6_3/mmc, 61.4 Å³ per formula unit, relative energy 0.1 kcal/mol
   Ni: 12 Au at 2.78 Å
   Au: 8 Au at 2.73–2.83 Å, 4 Ni at 2.78 Å

b) Pm-3m, 61.3 Å³ per formula unit, relative energy 0.0 kcal/mol
   Ni: 12 Au at 2.79 Å
   Au: 4 Ni at 2.79 Å, 8 Au at 2.79 Å

* * *

## Crystal structure (±0.05 eV per atom)

### Ni4Au2Si7
Space group C2/m (No. 12), 26 atoms in the conventional cell
Cell: a = 12.756 Å, b = 3.760 Å, c = 7.947 Å, β = 109.97 °
Si ×4 at 0.6653 0.5000 0.4231; neighbours 4 Ni at 2.32–2.34 Å, 1 Au at 2.77 Å
Si ×4 at 0.9951 0.5000 0.6650; neighbours 4 Ni at 2.26–2.33 Å, 1 Si at 2.64 Å
Si ×4 at 0.6551 0.5000 0.7602; neighbours 3 Ni at 2.31 Å, 3 Au at 2.52–2.66 Å
Si ×2 at 0.0000 0.5000 0.0000; neighbours 4 Ni at 2.29 Å, 2 Si at 2.64 Å, 4 Au at 2.99 Å
Ni ×4 at 0.8443 0.5000 0.4113; neighbours 7 Si at 2.26–2.33 Å, 1 Au at 2.60 Å
Ni ×4 at 0.5057 0.5000 0.1669; neighbours 6 Si at 2.29–2.34 Å, 1 Ni at 2.61 Å, 2 Au at 2.66–2.67 Å
Au ×4 at 0.6939 0.5000 0.0930; neighbours 6 Si at 2.52–2.99 Å, 3 Ni at 2.60–2.67 Å, 2 Au at 3.04 Å
Volume 179.1 Å³ per formula unit, formation energy -3.63 eV per formula unit